VSe polymorphs (computed, ±0.3 kcal/mol)

A) P6_3/mmc, 36.4 Å³ per formula unit, relative energy 0.0 kcal/mol
   V: 6 Se at 2.63 Å
   Se: 6 V at 2.63 Å

B) P6_3/mmc, 34.5 Å³ per formula unit, relative energy 17.2 kcal/mol
   V: 6 Se at 2.61 Å
   Se: 6 V at 2.61 Å

C) Pmmn, 39.7 Å³ per formula unit, relative energy 8.0 kcal/mol
   V: 4 Se at 2.45–2.49 Å, 4 V at 2.65 Å
   Se: 4 V at 2.45–2.49 Å

* * *

Mixtures of solids and their lowest-energy products at 0 K

4 ZnSe + 17 Pt ⟶ Pt5Se4 + 4 Pt3Zn
Formation energies (kcal/mol): ZnSe -42.57; Pt 0.00; Pt5Se4 -59.14; Pt3Zn -32.25.
ΔE = 1×(-59.14) + 4×(-32.25) − 4×(-42.57) − 17×(0.00) ≈ -18 ± 20 kcal/mol

ReS2 + BeS: no products of lower energy found

8 Eu2S3 + 4 HfS2 ⟶ 5 Eu3S4 + 3 HfS3 + EuHfS3
Formation energies (kcal/mol): Eu2S3 -232.0; HfS2 -123.1; Eu3S4 -350.6; HfS3 -129.4; EuHfS3 -240.5.
ΔE = 5×(-350.6) + 3×(-129.4) + 1×(-240.5) − 8×(-232.0) − 4×(-123.1) ≈ -33 ± 20 kcal/mol

* * *

3 ZnSe + 2 Y = 3 Zn + Y2Se3   -126 ± 7 kcal/mol
3 GeBr2 + 2 Sc = 3 Ge + 2 ScBr3   -220 ± 5 kcal/mol
UO3 + Ag2O: no products of lower energy found
TlF3 + Xe: no products of lower energy found
PdSe2 + 4 K = Pd + 2 K2Se   -155 ± 6 kcal/mol
3 OsBr4 + 4 Pr = 3 Os + 4 PrBr3   -768 ± 9 kcal/mol
NbBr5 + CaBr2: no products of lower energy found
SbCl5 + CeCl3: no products of lower energy found

* * *

ZnSe + SrSe: no products of lower energy found
IrBr3 + HgBr2: no products of lower energy found

* * *

ZnSeO5 polymorphs (±5 kJ/mol)

A) P2_1/c, 90.2 Å³ per formula unit, relative energy 235.3 kJ/mol
   Zn: 6 O at 2.00–2.28 Å
   Se: 4 O at 1.62–1.67 Å
   O: 1 Se at 1.62 Å, 1 Zn at 2.00 Å
   O: 1 Se at 1.67 Å, 2 Zn at 2.10 Å
   O: 1 Se at 1.63 Å, 1 Zn at 2.08 Å
   O: 1 Zn at 2.28 Å
   O: 1 Se at 1.62 Å, 1 Zn at 2.06 Å
B) P2_1/c, 95.0 Å³ per formula unit, relative energy 0.0 kJ/mol
   Zn: 5 O at 1.94–2.13 Å
   Se: 4 O at 1.62–1.67 Å
   O: 1 Se at 1.62 Å, 1 Zn at 1.94 Å
   O: 1 Se at 1.67 Å, 2 Zn at 2.06–2.13 Å
   O: 1 Se at 1.63 Å, 1 Zn at 2.04 Å
   O: 1 Se at 1.63 Å, 1 Zn at 2.06 Å
   O: 1 O at 1.21 Å
C) Cc, 97.0 Å³ per formula unit, relative energy 249.9 kJ/mol
   Zn: 5 O at 2.00–2.25 Å
   Se: 4 O at 1.63–1.65 Å
   O: 1 Se at 1.65 Å, 1 Zn at 2.00 Å
   O: 1 Se at 1.64 Å, 1 Zn at 2.01 Å
   O: 1 Se at 1.63 Å, 1 Zn at 2.01 Å
   O: 1 Se at 1.64 Å, 1 Zn at 2.01 Å
   O: 1 Zn at 2.25 Å

* * *

ZnSeO3 polymorphs (±7 meV/atom)

A) Pnma, 56.3 Å³ per formula unit, relative energy 34 meV/atom; a = 5.904 Å, b = 7.623 Å, c = 5.008 Å
   Zn (0.000, 0.000, 0.000): 6 O at 2.07–2.21 Å
   Se (0.976, 0.250, 0.517): 3 O at 1.71 Å
   O (0.184, 0.922, 0.365): 1 Se at 1.72 Å, 2 Zn at 2.07–2.21 Å
   O (0.075, 0.750, 0.819): 1 Se at 1.71 Å, 2 Zn at 2.16 Å
B) Pbca, 66.3 Å³ per formula unit, relative energy 0 meV/atom; a = 6.188 Å, b = 11.977 Å, c = 7.161 Å
   Zn (0.364, 0.404, 0.392): 5 O at 1.98–2.17 Å
   Se (0.388, 0.357, 0.954): 3 O at 1.68–1.72 Å
   O (0.517, 0.093, 0.650): 1 Se at 1.72 Å, 2 Zn at 1.98–2.17 Å
   O (0.157, 0.066, 0.468): 1 Se at 1.70 Å, 2 Zn at 2.02–2.10 Å
   O (0.299, 0.234, 0.035): 1 Se at 1.68 Å, 1 Zn at 1.99 Å

* * *

Mixtures of solids and their lowest-energy products at 0 K

ZnSe + Ag2Se: no products of lower energy found
PrN + HoN: no products of lower energy found
MgI2 + PtI4: no products of lower energy found
Pm2O3 + Cr: no products of lower energy found
3 TiF4 + In ⟶ InF3 + 3 TiF3   -2.09 ± 0.3 eV
ErI3 + PbI2: no products of lower energy found
SbI3 + La ⟶ Sb + LaI3   -5.67 ± 0.1 eV
Sc2S3 + Rh: no products of lower energy found
NdI3 + 3 Cs ⟶ Nd + 3 CsI   -4.67 ± 0.14 eV
2 Rh2S3 + 3 Hf ⟶ 4 Rh + 3 HfS2   -10.19 ± 0.4 eV

* * *

ZnCu2SiSe4 polymorphs

a) I-4, 167.7 Å³ per formula unit, relative energy 0 meV/atom; a = 5.557 Å, c = 10.862 Å
   Zn (0.000, 0.500, 0.250): 4 Se at 2.44 Å
   Cu (0.000, 0.000, 0.000): 4 Se at 2.44 Å
   Cu (0.500, 0.000, 0.250): 4 Se at 2.40 Å
   Si (0.000, 0.000, 0.500): 4 Se at 2.29 Å
   Se (0.265, 0.259, 0.120): 1 Si at 2.29 Å, 2 Cu at 2.40–2.44 Å, 1 Zn at 2.44 Å

b) Pmn2_1, 167.7 Å³ per formula unit, relative energy 5 meV/atom; a = 7.702 Å, b = 6.770 Å, c = 6.433 Å
   Zn (0.000, 0.350, 0.654): 4 Se at 2.43–2.48 Å
   Cu (0.753, 0.174, 0.166): 4 Se at 2.40–2.43 Å
   Si (0.000, 0.669, 0.154): 4 Se at 2.27–2.29 Å
   Se (0.000, 0.354, 0.036): 1 Si at 2.27 Å, 2 Cu at 2.41 Å, 1 Zn at 2.46 Å
   Se (0.000, 0.681, 0.509): 1 Si at 2.28 Å, 2 Cu at 2.40 Å, 1 Zn at 2.43 Å
   Se (0.739, 0.164, 0.538): 1 Si at 2.29 Å, 2 Cu at 2.40–2.43 Å, 1 Zn at 2.48 Å

c) I-42m, 167.5 Å³ per formula unit, relative energy 9 meV/atom; a = 5.493 Å, c = 11.099 Å
   Zn (0.500, 0.500, 0.000): 4 Se at 2.47 Å
   Cu (0.500, 0.000, 0.750): 4 Se at 2.40 Å
   Si (0.000, 0.000, 0.000): 4 Se at 2.29 Å
   Se (0.736, 0.736, 0.624): 1 Si at 2.29 Å, 2 Cu at 2.40 Å, 1 Zn at 2.47 Å

* * *

Median bond lengths in relaxed crystals

bond       neighbours  average length, median (Å)  average length, middle 80% (Å)  crystals  example
Zn(II)–Se  4           2.47                        2.45–2.50                       31        Zn4CdSe5

* * *

SrZnSe2O6 polymorphs (±1.5 kcal/mol)

1) P2_1, 168.9 Å³ per formula unit, relative energy 21.0 kcal/mol; a = 6.111 Å, b = 6.240 Å, c = 8.907 Å, β = 95.9 °
   Sr: 7 O at 2.45–2.79 Å
   Zn: 4 O at 1.91–2.19 Å
   Se: 3 O at 1.67–1.73 Å
   O: 1 Se at 1.67–1.73 Å, 0 to 2 Sr at 2.45–2.79 Å, 0 to 2 Zn at 1.91–2.19 Å

2) P2_1/c, 152.8 Å³ per formula unit, relative energy 0.0 kcal/mol; a = 4.450 Å, b = 14.771 Å, c = 10.001 Å, β = 111.6 °
   Sr: 9 O at 2.46–2.97 Å
   Zn: 4 O at 1.94–2.03 Å
   Se: 3 O at 1.66–1.72 Å
   O: 1 Se at 1.66–1.72 Å, 0 to 1 Zn at 1.94–2.03 Å, 1 to 3 Sr at 2.46–2.97 Å